## Relaxed crystal structures (computed, machine-learned potential, ±3 kJ/mol per atom)

ZnLu2S4
Space group Pnma (No. 62), 28 atoms in the conventional cell
Cell: a = 13.188 Å, b = 7.664 Å, c = 6.246 Å
Lu ×4 at 0.5000 0.0000 0.0000; neighbours 6 S at 2.64–2.69 Å
Lu ×4 at 0.7340 0.2500 0.5034; neighbours 6 S at 2.65–2.71 Å
Zn ×4 at 0.9075 0.2500 0.0856; neighbours 4 S at 2.28–2.38 Å
S ×8 at 0.6687 0.9904 0.7591; neighbours 1 Zn at 2.36 Å, 3 Lu at 2.69–2.71 Å
S ×4 at 0.0714 0.2500 0.2454; neighbours 1 Zn at 2.38 Å, 3 Lu at 2.65 Å
S ×4 at 0.9096 0.2500 0.7207; neighbours 1 Zn at 2.28 Å, 3 Lu at 2.64–2.68 Å
Volume 157.8 Å³ per formula unit, formation energy -1329 kJ/mol

V4O7F5
Space group P1 (No. 1), 16 atoms in the conventional cell
Cell: a = 5.059 Å, b = 5.239 Å, c = 7.432 Å, α = 88.06 °, β = 89.86 °, γ = 89.47 °
V ×1 at 0.5050 0.5277 0.4587; neighbours 3 O at 1.61–2.25 Å, 3 F at 1.90–2.01 Å
V ×1 at 0.4621 0.4715 0.9678; neighbours 4 O at 1.61–2.23 Å, 2 F at 1.91 Å
V ×1 at 0.0214 0.0029 0.5372; neighbours 3 O at 1.60–2.24 Å, 3 F at 1.93–1.96 Å
V ×1 at 0.9539 0.9798 0.0336; neighbours 4 O at 1.62–2.25 Å, 2 F at 1.91 Å
O ×1 at 0.9012 0.9941 0.2479; neighbours 2 V at 1.62–2.24 Å
O ×1 at 0.7266 0.7878 0.9628; neighbours 2 V at 1.63–2.14 Å
O ×1 at 0.5965 0.4976 0.2527; neighbours 2 V at 1.61–2.23 Å
O ×1 at 0.4051 0.4965 0.7544; neighbours 2 V at 1.61–2.25 Å
O ×1 at 0.3056 0.7820 0.4497; neighbours 2 V at 1.66–1.96 Å
O ×1 at 0.2855 0.2276 0.0387; neighbours 2 V at 1.64–2.13 Å
O ×1 at 0.0944 0.0018 0.7468; neighbours 2 V at 1.60–2.25 Å
F ×1 at 0.8033 0.6964 0.5503; neighbours 2 V at 1.90–1.96 Å
F ×1 at 0.7945 0.2957 0.9527; neighbours 2 V at 1.91 Å
F ×1 at 0.7028 0.2123 0.5462; neighbours 2 V at 1.94–2.01 Å
F ×1 at 0.2290 0.7291 0.0522; neighbours 2 V at 1.91 Å
F ×1 at 0.2132 0.2971 0.4482; neighbours 2 V at 1.92 Å
Volume 196.9 Å³ per formula unit, formation energy -3953 kJ/mol

Y6O5F8
Space group P1 (No. 1), 19 atoms in the conventional cell
Cell: a = 5.410 Å, b = 5.468 Å, c = 8.641 Å, α = 73.82 °, β = 88.86 °, γ = 89.24 °
Y ×1 at 0.2295 0.9493 0.6462; neighbours 3 O at 2.19–2.30 Å, 5 F at 2.29–2.43 Å
Y ×1 at 0.1885 0.5837 0.3315; neighbours 4 O at 2.22–2.27 Å, 4 F at 2.33–2.56 Å
Y ×1 at 0.7842 0.7552 0.9906; neighbours 5 F at 2.22–2.65 Å, 3 O at 2.22–2.26 Å
Y ×1 at 0.2188 0.2108 0.0221; neighbours 3 O at 2.22–2.31 Å, 5 F at 2.32–2.37 Å
Y ×1 at 0.7842 0.4066 0.6793; neighbours 3 O at 2.23–2.27 Å, 5 F at 2.25–2.59 Å
Y ×1 at 0.7821 0.0869 0.3433; neighbours 4 O at 2.19–2.32 Å, 3 F at 2.27–2.62 Å
O ×1 at 0.9858 0.7438 0.5137; neighbours 4 Y at 2.26–2.32 Å
O ×1 at 0.9711 0.9140 0.1734; neighbours 4 Y at 2.19–2.27 Å
O ×1 at 0.9736 0.4256 0.1591; neighbours 4 Y at 2.23–2.32 Å
O ×1 at 0.9968 0.0793 0.8344; neighbours 4 Y at 2.22–2.31 Å
O ×1 at 0.9981 0.2545 0.4998; neighbours 4 Y at 2.19–2.25 Å
F ×1 at 0.4758 0.1057 0.8238; neighbours 4 Y at 2.37–2.65 Å
F ×1 at 0.4601 0.8209 0.4365; neighbours 3 Y at 2.27–2.43 Å
F ×1 at 0.4504 0.8307 0.1249; neighbours 3 Y at 2.22–2.37 Å
F ×1 at 0.4281 0.2849 0.2375; neighbours 3 Y at 2.27–2.38 Å
F ×1 at 0.6033 0.7568 0.7209; neighbours 3 Y at 2.25–2.54 Å
F ×1 at 0.0805 0.5788 0.8345; neighbours 4 Y at 2.33–2.47 Å
F ×1 at 0.5992 0.4083 0.9574; neighbours 3 Y at 2.25–2.59 Å
F ×1 at 0.4978 0.2959 0.5203; neighbours 4 Y at 2.29–2.62 Å
Volume 245.4 Å³ per formula unit, formation energy -7829 kJ/mol